Crystal structures (calculated, from a machine-learned potential, ±0.05 eV/atom)

YErAl6B8O24
Space group P2 (No. 3), 40 atoms in the conventional cell
Cell: a = 5.855 Å, b = 9.252 Å, c = 7.177 Å, β = 113.93 °
Y ×1 at 0.0000 0.9999 0.5000; neighbours 12 O at 2.31–3.05 Å
Er ×1 at 0.0000 0.5001 0.0000; neighbours 12 O at 2.30–3.05 Å
Al ×2 at 0.5560 0.7778 0.7223; neighbours 6 O at 1.85–1.92 Å
Al ×2 at 0.5555 0.2780 0.2220; neighbours 6 O at 1.85–1.92 Å
Al ×1 at 0.0000 0.9444 0.0000; neighbours 6 O at 1.85–1.92 Å
Al ×1 at 0.0000 0.4441 0.5000; neighbours 6 O at 1.86–1.92 Å
B ×2 at 0.9432 0.2218 0.7788; neighbours 3 O at 1.36 Å
B ×2 at 0.9428 0.7213 0.2782; neighbours 3 O at 1.36 Å
B ×1 at 0.5000 0.5569 0.0000; neighbours 3 O at 1.37 Å
B ×1 at 0.5000 0.0571 0.5000; neighbours 3 O at 1.36 Å
B ×1 at 0.5000 1.0000 0.0000; neighbours 3 O at 1.38 Å
B ×1 at 0.5000 0.5000 0.5000; neighbours 3 O at 1.38 Å
O ×2 at 0.3509 0.9254 0.0744; neighbours 1 B at 1.38 Å, 2 Al at 1.91 Å
O ×2 at 0.3511 0.4256 0.5747; neighbours 1 B at 1.38 Å, 2 Al at 1.91 Å
O ×1 at 0.5000 0.1490 0.0000; neighbours 1 B at 1.38 Å, 2 Al at 1.91 Å
O ×1 at 0.5000 0.6490 0.5000; neighbours 1 B at 1.38 Å, 2 Al at 1.91 Å
O ×2 at 0.9702 0.0753 0.7961; neighbours 1 B at 1.36 Å, 1 Al at 1.85 Å, 1 Y at 2.31 Å
O ×2 at 0.9709 0.5747 0.2953; neighbours 1 B at 1.37 Å, 1 Al at 1.86 Å, 1 Er at 2.30 Å
O ×2 at 0.2203 0.3005 0.1703; neighbours 1 B at 1.37 Å, 1 Al at 1.86 Å, 1 Er at 2.30 Å
O ×2 at 0.2212 0.7994 0.6710; neighbours 1 B at 1.36 Å, 1 Al at 1.85 Å, 1 Y at 2.31 Å
O ×2 at 0.3700 0.6249 0.0952; neighbours 1 B at 1.37 Å, 1 Al at 1.86 Å, 1 Er at 2.30 Å
O ×2 at 0.3714 0.1252 0.5961; neighbours 1 B at 1.36 Å, 1 Al at 1.85 Å, 1 Y at 2.31 Å
O ×2 at 0.0914 0.7959 0.2044; neighbours 1 B at 1.37 Å, 2 Al at 1.92 Å, 1 Y at 3.05 Å, 1 Er at 3.05 Å
O ×2 at 0.0916 0.2957 0.7041; neighbours 1 B at 1.37 Å, 2 Al at 1.92 Å, 1 Y at 3.05 Å, 1 Er at 3.05 Å
O ×1 at 0.5000 0.4084 0.0000; neighbours 1 B at 1.37 Å, 2 Al at 1.92 Å, 2 Er at 3.05 Å
O ×1 at 0.5000 0.9085 0.5000; neighbours 1 B at 1.37 Å, 2 Al at 1.92 Å, 2 Y at 3.05 Å
Volume 355.4 Å³ per formula unit, formation energy -3.228 eV/atom

AcFeO3
Space group Pm-3m (No. 221), 5 atoms in the conventional cell
Cell: a = 3.953 Å
Ac ×1 at 0.5000 0.5000 0.5000; neighbours 12 O at 2.79 Å
Fe ×1 at 0.0000 0.0000 0.0000; neighbours 6 O at 1.98 Å
O ×3 at 0.0000 0.0000 0.5000; neighbours 2 Fe at 1.98 Å, 4 Ac at 2.79 Å
Volume 61.8 Å³ per formula unit, formation energy -2.831 eV/atom
Same arrangement of atoms: CsThO3, NaMgF3, KDyO3, BaNdO3

CrN2
Space group P1 (No. 1), 24 atoms in the conventional cell
Cell: a = 6.727 Å, b = 7.343 Å, c = 7.599 Å, α = 93.72 °, β = 114.08 °, γ = 109.04 °
Cr ×1 at 0.3047 0.7007 0.8265; neighbours 6 N at 1.77–2.29 Å, 1 Cr at 2.59 Å
Cr ×1 at 0.1551 0.7814 0.4807; neighbours 5 N at 1.78–2.23 Å, 3 Cr at 2.51–2.59 Å
Cr ×1 at 0.8447 0.5761 0.6297; neighbours 4 N at 1.84–1.98 Å
Cr ×1 at 0.0196 0.4092 0.3971; neighbours 4 N at 1.77–1.85 Å, 1 Cr at 2.53 Å
Cr ×1 at 0.2490 0.4301 0.0310; neighbours 5 N at 1.67–2.08 Å, 1 Cr at 2.52 Å
Cr ×1 at 0.2138 0.7365 0.1615; neighbours 5 N at 1.88–2.20 Å, 1 Cr at 2.52 Å
Cr ×1 at 0.7206 0.6418 0.2504; neighbours 5 N at 1.58–2.06 Å, 1 Cr at 2.51 Å
Cr ×1 at 0.4836 0.1264 0.3034; neighbours 4 N at 1.75–1.91 Å
N ×1 at 0.9734 0.5813 0.2314; neighbours 4 Cr at 1.85–1.95 Å
N ×1 at 0.0822 0.8155 0.6795; neighbours 3 Cr at 1.79–1.94 Å
N ×1 at 0.2823 0.5917 0.6012; neighbours 3 Cr at 1.77–1.95 Å
N ×1 at 0.1229 0.2619 0.2903; neighbours 1 N at 1.22 Å, 1 Cr at 1.77 Å
N ×1 at 0.7714 0.3271 0.4545; neighbours 3 Cr at 1.82–1.98 Å
N ×1 at 0.9798 0.1713 0.8311; neighbours 1 N at 1.10 Å, 1 Cr at 2.08 Å
N ×1 at 0.4302 0.6217 0.2919; neighbours 1 N at 1.25 Å, 3 Cr at 1.88–2.06 Å
N ×1 at 0.4688 0.5164 0.9707; neighbours 3 Cr at 1.67–2.10 Å
N ×1 at 0.0513 0.5623 0.8975; neighbours 4 Cr at 1.90–1.98 Å
N ×1 at 0.3462 0.9507 0.4053; neighbours 3 Cr at 1.75–2.02 Å
N ×1 at 0.8621 0.8725 0.2993; neighbours 2 Cr at 1.58–2.23 Å
N ×1 at 0.4438 0.9661 0.0808; neighbours 1 N at 1.21 Å, 3 Cr at 1.87–2.29 Å
N ×1 at 0.5307 0.9650 0.9693; neighbours 1 N at 1.21 Å, 1 Cr at 1.93 Å
N ×1 at 0.2490 0.2379 0.2196; neighbours 1 N at 1.22 Å, 2 Cr at 1.91–2.08 Å
N ×1 at 0.5888 0.6230 0.4521; neighbours 1 N at 1.25 Å, 2 Cr at 1.86–2.05 Å
N ×1 at 0.8258 0.0332 0.7450; neighbours 1 N at 1.10 Å
Volume 39.4 Å³ per formula unit, formation energy 0.295 eV/atom

Mg3FeAl9Si5
Space group P-62m (No. 189), 18 atoms in the conventional cell
Cell: a = 6.590 Å, c = 7.859 Å
Mg ×3 at 0.4173 0.0000 0.5000; neighbours 5 Si at 2.75–2.84 Å, 6 Al at 3.09–3.24 Å, 4 Mg at 3.43 Å
Al ×3 at 0.6229 0.6229 0.0000; neighbours 1 Fe at 2.48 Å, 4 Si at 2.80 Å, 6 Al at 2.80–3.02 Å
Al ×6 at 0.7505 0.0000 0.7768; neighbours 1 Fe at 2.40 Å, 3 Si at 2.52–2.73 Å, 5 Al at 2.80–3.02 Å, 3 Mg at 3.09–3.24 Å
Fe ×1 at 0.0000 0.0000 0.0000; neighbours 9 Al at 2.40–2.48 Å
Si ×4 at 0.6667 0.3333 0.2400; neighbours 6 Al at 2.52–2.80 Å, 3 Mg at 2.84 Å
Si ×1 at 0.0000 0.0000 0.5000; neighbours 6 Al at 2.73 Å, 3 Mg at 2.75 Å
Volume 295.6 Å³ per formula unit, formation energy -0.110 eV/atom

Eu2Ni8Si3
Space group P4_2/nmc (No. 137), 52 atoms in the conventional cell, origin choice 2
Cell: a = 9.919 Å, c = 7.432 Å
Eu ×8 at 0.7500 0.4537 0.3925; neighbours 12 Ni at 2.85–3.52 Å, 5 Si at 3.08–3.35 Å, 3 Eu at 3.56–4.04 Å
Si ×4 at 0.7500 0.7500 0.0148; neighbours 8 Ni at 2.26–2.41 Å, 2 Eu at 3.08 Å
Si ×8 at 0.5439 0.4561 0.7500; neighbours 8 Ni at 2.31–2.57 Å, 4 Eu at 3.23–3.35 Å
Ni ×8 at 0.7500 0.6133 0.7582; neighbours 4 Si at 2.26–2.57 Å, 6 Ni at 2.45–2.71 Å, 3 Eu at 3.14–3.39 Å
Ni ×16 at 0.6229 0.5436 0.0339; neighbours 3 Si at 2.31–2.41 Å, 5 Ni at 2.46–2.64 Å, 3 Eu at 2.85–3.08 Å
Ni ×8 at 0.7500 0.3771 0.8555; neighbours 2 Si at 2.33 Å, 6 Ni at 2.37–2.52 Å, 3 Eu at 3.03–3.52 Å
Volume 182.8 Å³ per formula unit, formation energy -0.496 eV/atom

Mg
Space group P6_3/mmc (No. 194), 4 atoms in the conventional cell
Cell: a = 3.181 Å, c = 10.392 Å
Mg ×2 at 0.0000 0.0000 0.0000; neighbours 12 Mg at 3.18 Å
Mg ×2 at 0.3333 0.6667 0.2500; neighbours 12 Mg at 3.18 Å
Volume 22.8 Å³ per formula unit, formation energy 0.006 eV/atom
Same arrangement of atoms: Na, Co, Gd, Eu

* * *

### KSr3
Space group I4/mmm (No. 139), 8 atoms in the conventional cell
Cell: a = 6.095 Å, c = 12.413 Å
K ×2; neighbours 12 Sr at 4.31–4.35 Å
Sr ×4; neighbours 8 Sr at 4.31–4.35 Å, 4 K at 4.35 Å
Sr ×2; neighbours 4 K at 4.31 Å, 8 Sr at 4.35 Å
Volume 230.6 Å³ per formula unit, formation energy 0.095 eV/atom
Same arrangement of atoms: Eu3Ti, EuHo3, GdY3, Pt3Bi

### H14SiO4F6
Space group P2_1/c (No. 14), 50 atoms in the conventional cell
Cell: a = 5.914 Å, b = 13.536 Å, c = 6.149 Å, β = 112.93 °
Si ×2; neighbours 6 F at 1.69 Å
H ×4; neighbours 1 O at 0.99 Å
H ×4; neighbours 1 O at 0.99 Å
H ×4; neighbours 1 O at 1.03 Å
H ×4; neighbours 1 O at 0.97 Å
H ×4; neighbours 1 O at 0.97 Å
H ×4
H ×4
O ×4; neighbours 3 H at 0.99–1.03 Å
O ×4; neighbours 2 H at 0.97 Å
F ×4; neighbours 1 Si at 1.69 Å
F ×4; neighbours 1 Si at 1.69 Å
F ×4; neighbours 1 Si at 1.69 Å
Volume 226.7 Å³ per formula unit, formation energy -1.518 eV/atom

### BiMo6S8
Space group R-3 (No. 148), 45 atoms in the conventional cell
Cell: a = 9.135 Å, c = 11.340 Å
Bi ×3; neighbours 8 S at 2.73–3.05 Å
Mo ×18; neighbours 5 S at 2.38–2.55 Å, 4 Mo at 2.67–2.72 Å
S ×6; neighbours 3 Mo at 2.38 Å, 1 Bi at 2.73 Å
S ×18; neighbours 4 Mo at 2.43–2.55 Å, 1 Bi at 3.05 Å
Volume 273.2 Å³ per formula unit, formation energy -0.699 eV/atom
Same arrangement of atoms: InMo6Se8, DyMo6Se8, MnMo6Se8, SmMo6S8

### Ti3Cr3Si5
Space group C2/m (No. 12), 44 atoms in the conventional cell
Cell: a = 17.558 Å, b = 4.853 Å, c = 7.547 Å, β = 115.08 °
Ti ×4; neighbours 7 Si at 2.61–2.78 Å, 4 Ti at 2.92–2.95 Å, 6 Cr at 3.04–3.40 Å
Ti ×4; neighbours 7 Si at 2.56–2.78 Å, 6 Cr at 2.95–3.30 Å, 4 Ti at 2.95–3.47 Å
Ti ×4; neighbours 7 Si at 2.42–2.73 Å, 4 Ti at 2.92–3.47 Å, 4 Cr at 2.96–3.15 Å
Cr ×8; neighbours 3 Cr at 2.39–3.06 Å, 6 Si at 2.40–2.57 Å, 5 Ti at 2.96–3.30 Å
Cr ×4; neighbours 7 Si at 2.37–2.70 Å, 6 Ti at 2.95–3.40 Å, 2 Cr at 3.06 Å
Si ×4; neighbours 2 Si at 2.37–2.48 Å, 2 Cr at 2.45 Å, 6 Ti at 2.51–2.70 Å
Si ×4; neighbours 5 Ti at 2.44–2.78 Å, 4 Cr at 2.46–2.57 Å
Si ×4; neighbours 5 Cr at 2.42–2.56 Å, 4 Ti at 2.68–2.78 Å
Si ×4; neighbours 4 Cr at 2.37–2.46 Å, 1 Si at 2.39 Å, 3 Ti at 2.62–2.73 Å
Si ×4; neighbours 4 Cr at 2.40–2.70 Å, 3 Ti at 2.42–2.56 Å, 1 Si at 2.53 Å
Volume 145.6 Å³ per formula unit, formation energy -0.572 eV/atom

### LiNi3O3F
Space group P4/mmm (No. 123), 8 atoms in the conventional cell
Cell: a = 2.918 Å, c = 8.352 Å
Li ×1; neighbours 4 F at 2.06 Å, 2 O at 2.08 Å
Ni ×2; neighbours 5 O at 2.06 Å, 1 F at 2.11 Å
Ni ×1; neighbours 6 O at 2.06–2.10 Å
O ×2; neighbours 5 Ni at 2.06–2.10 Å, 1 Li at 2.08 Å
O ×1; neighbours 6 Ni at 2.06 Å
F ×1; neighbours 4 Li at 2.06 Å, 2 Ni at 2.11 Å
Volume 71.1 Å³ per formula unit, formation energy -1.669 eV/atom

### Rb4Nb11O30
Space group P1 (No. 1), 45 atoms in the conventional cell
Cell: a = 7.485 Å, b = 7.497 Å, c = 14.975 Å, α = 104.45 °, β = 90.10 °, γ = 119.75 °
Rb ×1; neighbours 6 O at 3.02–3.15 Å
Rb ×1; neighbours 8 O at 3.01–3.76 Å
Rb ×1; neighbours 10 O at 3.01–3.71 Å
Rb ×1; neighbours 9 O at 3.03–3.65 Å
Nb ×1; neighbours 6 O at 1.81–2.14 Å
Nb ×1; neighbours 6 O at 1.84–2.10 Å
Nb ×1; neighbours 6 O at 1.83–2.10 Å
Nb ×1; neighbours 6 O at 1.85–2.10 Å
Nb ×1; neighbours 6 O at 1.82–2.12 Å
Nb ×1; neighbours 6 O at 1.81–2.12 Å
Nb ×1; neighbours 6 O at 1.84–2.13 Å
Nb ×1; neighbours 6 O at 1.85–2.12 Å
Nb ×1; neighbours 6 O at 1.83–2.11 Å
Nb ×1; neighbours 6 O at 1.83–2.20 Å
Nb ×1; neighbours 6 O at 1.83–2.11 Å
O ×1; neighbours 2 Nb at 1.81–2.13 Å, 1 Rb at 3.64 Å
O ×1; neighbours 2 Nb at 1.84–2.04 Å, 1 Rb at 3.71 Å
O ×1; neighbours 2 Nb at 1.83–2.08 Å, 1 Rb at 3.11 Å
O ×1; neighbours 2 Nb at 1.85–2.02 Å, 2 Rb at 3.59–3.76 Å
O ×1; neighbours 2 Nb at 1.82–2.12 Å, 1 Rb at 3.03 Å
O ×1; neighbours 2 Nb at 1.81–2.11 Å, 1 Rb at 3.58 Å
O ×1; neighbours 2 Nb at 1.93 Å, 1 Rb at 3.32 Å
O ×1; neighbours 2 Nb at 1.89–1.96 Å
O ×1; neighbours 2 Nb at 1.84–2.06 Å, 1 Rb at 3.33 Å
O ×1; neighbours 2 Nb at 1.86–2.02 Å, 1 Rb at 3.35 Å
O ×1; neighbours 2 Nb at 1.90–1.96 Å, 2 Rb at 3.39–3.74 Å
O ×1; neighbours 2 Nb at 1.85–2.03 Å
O ×1; neighbours 3 Nb at 2.05–2.12 Å, 1 Rb at 3.02 Å
O ×1; neighbours 3 Nb at 2.05–2.12 Å, 1 Rb at 3.07 Å
O ×1; neighbours 3 Nb at 2.07 Å, 1 Rb at 3.05 Å
O ×1; neighbours 3 Nb at 2.05–2.10 Å, 1 Rb at 3.01 Å
O ×1; neighbours 3 Nb at 2.06–2.14 Å, 1 Rb at 3.01 Å
O ×1; neighbours 3 Nb at 2.05–2.10 Å, 1 Rb at 3.07 Å
O ×1; neighbours 2 Nb at 1.91–1.93 Å, 1 Rb at 3.08 Å
O ×1; neighbours 2 Nb at 1.90–1.94 Å, 1 Rb at 3.15 Å
O ×1; neighbours 2 Nb at 1.90–1.95 Å, 1 Rb at 3.07 Å
O ×1; neighbours 2 Nb at 1.92 Å, 1 Rb at 3.14 Å
O ×1; neighbours 2 Nb at 1.90–1.94 Å, 1 Rb at 3.05 Å
O ×1; neighbours 2 Nb at 1.90–1.95 Å, 1 Rb at 3.08 Å
O ×1; neighbours 2 Nb at 1.83–2.20 Å, 2 Rb at 3.05–3.67 Å
O ×1; neighbours 2 Nb at 1.83–2.16 Å, 1 Rb at 3.65 Å
O ×1; neighbours 2 Nb at 1.92 Å, 2 Rb at 3.07–3.34 Å
O ×1; neighbours 2 Nb at 1.83–2.11 Å, 1 Rb at 3.09 Å
O ×1; neighbours 2 Nb at 1.85–2.11 Å, 2 Rb at 3.01–3.41 Å
O ×1; neighbours 2 Nb at 2.09–2.11 Å, 1 Rb at 3.53 Å
Volume 698.6 Å³ per formula unit, formation energy -2.744 eV/atom